# Relaxed crystal structure (calculated, from a machine-learned potential, ±0.03 eV per atom)

Rb2NaGdCl6
Space group Fm-3m (No. 225), 40 atoms in the conventional cell
Cell: a = 10.605 Å
Rb ×8 at 0.7500 0.2500 0.2500; neighbours 12 Cl at 3.75 Å
Na ×4 at 0.0000 0.0000 0.5000; neighbours 6 Cl at 2.67 Å
Gd ×4 at 0.0000 0.0000 0.0000; neighbours 6 Cl at 2.63 Å
Cl ×24 at 0.7483 0.0000 0.5000; neighbours 1 Gd at 2.63 Å, 1 Na at 2.67 Å, 4 Rb at 3.75 Å
Volume 298.1 Å³ per formula unit, formation energy -24.10 eV per formula unit

# Relaxed crystal structures (±0.05 eV/atom)

### Ba2CaOsO6
Space group Fm-3m (No. 225), 40 atoms in the conventional cell
Cell: a = 8.323 Å
Ba ×8 at 0.2500 0.2500 0.2500; neighbours 12 O at 2.95 Å
Ca ×4 at 0.0000 0.5000 0.5000; neighbours 6 O at 2.25 Å
Os ×4 at 0.5000 0.0000 0.0000; neighbours 6 O at 1.91 Å
O ×24 at 0.0000 0.0000 0.2700; neighbours 1 Os at 1.91 Å, 1 Ca at 2.25 Å, 4 Ba at 2.95 Å
Volume 144.2 Å³ per formula unit, formation energy -2.517 eV/atom
Same arrangement of atoms: K2NaInBr6, Na2CuScF6, Sr2TmReO6, Sr2YbUO6

---

### CaH16C4N14O4
Space group C2/c (No. 15), 156 atoms in the conventional cell
Cell: a = 15.404 Å, b = 13.205 Å, c = 8.008 Å, β = 106.53 °
Ca ×4 at 0.0000 0.7469 0.2500; neighbours 4 O at 2.31–2.34 Å, 2 N at 2.41 Å
H ×8 at 0.1134 0.2748 0.1318; neighbours 1 N at 1.01 Å
H ×8 at 0.1523 0.4006 0.4768; neighbours 1 N at 1.01 Å
H ×8 at 0.1673 0.2026 0.3170; neighbours 1 N at 1.01 Å
H ×8 at 0.0447 0.4322 0.4947; neighbours 1 N at 1.01 Å
H ×8 at 0.7579 0.5181 0.0894; neighbours 1 N at 1.01 Å
H ×8 at 0.6330 0.5365 0.3278; neighbours 1 N at 1.01 Å
H ×8 at 0.7925 0.6440 0.1179; neighbours 1 N at 1.01 Å
H ×8 at 0.5590 0.5225 0.6487; neighbours 1 N at 1.01 Å
C ×8 at 0.8793 0.5500 0.0504; neighbours 1 O at 1.27 Å, 2 N at 1.33 Å
C ×8 at 0.0832 0.1249 0.1140; neighbours 1 O at 1.26 Å, 2 N at 1.34 Å
N ×8 at 0.6007 0.5361 0.1992; neighbours 2 H at 1.01 Å, 1 C at 1.35 Å
N ×8 at 0.1255 0.2076 0.1945; neighbours 2 H at 1.01 Å, 1 C at 1.34 Å
N ×8 at 0.1039 0.4528 0.4728; neighbours 2 H at 1.01 Å, 1 C at 1.33 Å
N ×8 at 0.3134 0.3142 0.3633; neighbours 2 N at 1.17 Å
N ×8 at 0.7236 0.6366 0.5557; neighbours 1 N at 1.17 Å
N ×8 at 0.8497 0.7634 0.2830; neighbours 1 N at 1.18 Å, 1 Ca at 2.41 Å
N ×8 at 0.7978 0.5746 0.0680; neighbours 2 H at 1.01 Å, 1 C at 1.34 Å
O ×8 at 0.9694 0.8710 0.0382; neighbours 1 C at 1.26 Å, 1 Ca at 2.31 Å
O ×8 at 0.9379 0.6179 0.0517; neighbours 1 C at 1.27 Å, 1 Ca at 2.34 Å
Volume 390.4 Å³ per formula unit, formation energy -0.432 eV/atom

---

### TiCo2Si
Space group Fm-3m (No. 225), 16 atoms in the conventional cell
Cell: a = 5.740 Å
Ti ×4 at 0.0000 0.0000 0.5000; neighbours 8 Co at 2.49 Å, 6 Si at 2.87 Å
Co ×8 at 0.2500 0.7500 0.7500; neighbours 4 Ti at 2.49 Å, 4 Si at 2.49 Å, 6 Co at 2.87 Å
Si ×4 at 0.5000 0.5000 0.0000; neighbours 8 Co at 2.49 Å, 6 Ti at 2.87 Å
Volume 47.3 Å³ per formula unit, formation energy -0.637 eV/atom
Same arrangement of atoms: MnPd2Zn, LiRhAl2, Zr2TcAl, NbV2Os

---

### ReC
Space group R3m (No. 160), 6 atoms in the conventional cell
Cell: a = 2.989 Å, c = 9.084 Å
Re ×3 at 0.0000 0.0000 0.0168; neighbours 4 C at 1.97–2.03 Å, 12 Re at 2.99–3.49 Å
C ×3 at 0.0000 0.0000 0.2332; neighbours 4 Re at 1.97–2.03 Å
Volume 23.4 Å³ per formula unit, formation energy 0.725 eV/atom

---

### Gd2Hf2O7
Space group Fd-3m (No. 227), 88 atoms in the conventional cell, origin choice 2
Cell: a = 10.502 Å
Gd ×16 at 0.5000 0.7500 0.2500; neighbours 8 O at 2.27–2.53 Å
Hf ×16 at 0.0000 0.7500 0.2500; neighbours 6 O at 2.07 Å
O ×48 at 0.8750 0.8750 0.5870; neighbours 2 Hf at 2.07 Å, 2 Gd at 2.53 Å
O ×8 at 0.6250 0.6250 0.1250; neighbours 4 Gd at 2.27 Å
Volume 144.8 Å³ per formula unit, formation energy -3.878 eV/atom
Same arrangement of atoms: Ho2Ru2O7, Cd2Ru2O7, Eu2Ir2O7, Eu2Zr2O7

---

### ZrTi3P8O36
Space group P1 (No. 1), 48 atoms in the conventional cell
Cell: a = 5.119 Å, b = 8.535 Å, c = 15.505 Å, α = 78.53 °, β = 86.25 °, γ = 89.09 °
Zr ×1 at 0.8154 0.2892 0.9406; neighbours 6 O at 2.01–2.16 Å
Ti ×1 at 0.2888 0.2121 0.5468; neighbours 6 O at 1.78–2.33 Å
Ti ×1 at 0.2045 0.7917 0.0471; neighbours 6 O at 1.78–2.31 Å
Ti ×1 at 0.7041 0.7089 0.4773; neighbours 6 O at 1.81–2.01 Å
P ×1 at 0.7148 0.6814 0.9031; neighbours 4 O at 1.48–1.63 Å
P ×1 at 0.1512 0.8968 0.5436; neighbours 4 O at 1.50–1.66 Å
P ×1 at 0.3374 0.4813 0.0212; neighbours 4 O at 1.49–1.67 Å
P ×1 at 0.8083 0.0769 0.4197; neighbours 4 O at 1.49–1.64 Å
P ×1 at 0.3086 0.0998 0.8745; neighbours 4 O at 1.50–1.61 Å
P ×1 at 0.7458 0.3724 0.6291; neighbours 4 O at 1.45–1.58 Å
P ×1 at 0.7018 0.9604 0.1161; neighbours 4 O at 1.45–1.59 Å
P ×1 at 0.2566 0.5483 0.3949; neighbours 4 O at 1.50–1.65 Å
O ×1 at 0.8886 0.7503 0.9582; neighbours 1 P at 1.48 Å, 1 Ti at 2.27 Å
O ×1 at 0.3769 0.7997 0.5169; neighbours 1 P at 1.50 Å, 1 Ti at 1.95 Å
O ×1 at 0.1449 0.3871 0.9833; neighbours 1 P at 1.50 Å, 1 Zr at 2.10 Å
O ×1 at 0.6094 0.1333 0.4817; neighbours 1 P at 1.49 Å, 1 Ti at 2.05 Å
O ×1 at 0.3975 0.0197 0.7912; neighbours 1 O at 1.46 Å, 1 P at 1.61 Å
O ×1 at 0.7880 0.3939 0.7177; neighbours 1 P at 1.45 Å
O ×1 at 0.6336 0.0227 0.1954; neighbours 1 P at 1.45 Å
O ×1 at 0.2272 0.5488 0.2896; neighbours 1 O at 1.35 Å, 1 P at 1.65 Å
O ×1 at 0.6633 0.9639 0.8090; neighbours 2 O at 1.43–1.46 Å
O ×1 at 0.2883 0.5410 0.7657; neighbours 1 O at 1.21 Å
O ×1 at 0.1263 0.1375 0.2699; neighbours 1 O at 1.17 Å
O ×1 at 0.9755 0.5245 0.2760; neighbours 1 O at 1.35 Å
O ×1 at 0.2868 0.9656 0.9546; neighbours 1 P at 1.51 Å, 1 Ti at 1.88 Å
O ×1 at 0.6827 0.5268 0.5608; neighbours 1 P at 1.56 Å, 1 Ti at 1.81 Å
O ×1 at 0.7629 0.0861 0.0305; neighbours 1 P at 1.55 Å, 1 Zr at 2.01 Å
O ×1 at 0.2763 0.3758 0.4411; neighbours 1 P at 1.51 Å, 1 Ti at 1.93 Å
O ×1 at 0.6592 0.7960 0.8100; neighbours 1 O at 1.43 Å, 1 P at 1.61 Å
O ×1 at 0.1945 0.6645 0.7283; neighbours 1 O at 1.21 Å
O ×1 at 0.1214 0.2072 0.1966; neighbours 1 O at 1.17 Å
O ×1 at 0.8625 0.2122 0.3384; neighbours 1 P at 1.54 Å
O ×1 at 0.4229 0.6505 0.9517; neighbours 2 P at 1.63–1.67 Å, 1 Ti at 2.31 Å
O ×1 at 0.8992 0.8060 0.5622; neighbours 1 P at 1.50 Å, 1 Ti at 2.01 Å
O ×1 at 0.5871 0.3909 0.0385; neighbours 1 P at 1.49 Å, 1 Zr at 2.16 Å
O ×1 at 0.0914 0.0516 0.4642; neighbours 2 P at 1.64–1.66 Å, 1 Ti at 2.33 Å
O ×1 at 0.7827 0.5284 0.8743; neighbours 1 P at 1.49 Å, 1 Zr at 2.10 Å
O ×1 at 0.2257 0.9947 0.6102; neighbours 1 P at 1.52 Å, 1 Ti at 1.94 Å
O ×1 at 0.2106 0.5628 0.0919; neighbours 1 P at 1.52 Å, 1 Ti at 1.94 Å
O ×1 at 0.7580 0.9176 0.3970; neighbours 1 P at 1.50 Å, 1 Ti at 1.97 Å
O ×1 at 0.5094 0.2221 0.8819; neighbours 1 P at 1.50 Å, 1 Zr at 2.01 Å
O ×1 at 0.9720 0.2865 0.5850; neighbours 1 P at 1.55 Å, 1 Ti at 1.84 Å
O ×1 at 0.4949 0.8384 0.0972; neighbours 1 P at 1.58 Å, 1 Ti at 1.81 Å
O ×1 at 0.0272 0.6379 0.4264; neighbours 1 P at 1.50 Å, 1 Ti at 1.93 Å
O ×1 at 0.0481 0.1776 0.8562; neighbours 1 P at 1.50 Å, 1 Zr at 2.07 Å
O ×1 at 0.4937 0.2708 0.6230; neighbours 1 P at 1.58 Å, 1 Ti at 1.78 Å
O ×1 at 0.9606 0.8545 0.1203; neighbours 1 P at 1.59 Å, 1 Ti at 1.78 Å
O ×1 at 0.5137 0.6342 0.3912; neighbours 1 P at 1.51 Å, 1 Ti at 1.91 Å
Volume 662.5 Å³ per formula unit, formation energy -2.137 eV/atom